## Crystal structures (calculated, machine-learned potential, ±1.2 kcal/mol per atom)

Mg2ZnAs2
Space group P-3m1 (No. 164), 5 atoms in the conventional cell
Cell: a = 4.227 Å, c = 6.528 Å
Mg ×2 at 0.3333 0.6667 0.3530
Zn ×1 at 0.0000 0.0000 0.0000
As ×2 at 0.3333 0.6667 0.7760
Volume 101.0 Å³ per formula unit, formation energy -50 kcal/mol

---

Al5BiN4
Space group R3m (No. 160), 30 atoms in the conventional cell
Cell: a = 3.108 Å, c = 48.860 Å
Al ×3 at 0.6667 0.3333 0.2991
Al ×3 at 0.3333 0.6667 0.2477
Al ×3 at 0.0000 0.0000 0.1964
Al ×3 at 0.6667 0.3333 0.1450
Al ×3 at 0.3333 0.6667 0.0934
Bi ×3 at 0.3333 0.6667 0.0362
N ×3 at 0.6667 0.3333 0.2599
N ×3 at 0.3333 0.6667 0.2088
N ×3 at 0.0000 0.0000 0.1575
N ×3 at 0.6667 0.3333 0.1061
Volume 136.2 Å³ per formula unit, formation energy -261 kcal/mol